# Crystal structures (computed, from a machine-learned potential, ±0.04 eV per atom)

Cs2MoS2O2
Space group C2/c (No. 15), 28 atoms in the conventional cell
Cell: a = 11.657 Å, b = 7.622 Å, c = 9.887 Å, β = 119.10 °
Cs ×8 at 0.2002 0.5566 0.8339
Mo ×4 at 0.0000 0.0785 0.7500
S ×8 at 0.9847 0.2485 0.5597
O ×8 at 0.1413 0.9496 0.8195
Volume 191.9 Å³ per formula unit, formation energy -11.74 eV per formula unit

FeU2S5
Space group C2/c (No. 15), 32 atoms in the conventional cell
Cell: a = 14.564 Å, b = 6.241 Å, c = 7.042 Å, β = 96.76 °
U ×8 at 0.3946 0.2810 0.4203
Fe ×4 at 0.2500 0.7500 0.5000
S ×8 at 0.2805 0.4174 0.6877
S ×8 at 0.0886 0.3783 0.9277
S ×4 at 0.5000 0.5798 0.2500
Volume 158.9 Å³ per formula unit, formation energy -12.06 eV per formula unit

Li32Cr5Ti11O48
Space group P1 (No. 1), 96 atoms in the conventional cell
Cell: a = 4.991 Å, b = 4.999 Å, c = 37.970 Å, α = 91.15 °, β = 90.94 °, γ = 119.77 °
Li: neighbours 6 O at 1.99–2.29 Å
Ti: neighbours 6 O at 1.91–2.00 Å, 0 to 3 Ti at 2.87–2.90 Å
Cr: neighbours 6 O at 1.85–1.97 Å
O: neighbours 1 to 2 Ti at 1.91–2.00 Å, 4 Li at 1.99–2.29 Å, 0 to 1 Cr at 1.85–1.97 Å
Volume 821.7 Å³ per formula unit, formation energy -257.38 eV per formula unit

Ce4S4Cl2O
Space group Cmc2_1 (No. 36), 44 atoms in the conventional cell
Cell: a = 9.108 Å, b = 16.035 Å, c = 6.886 Å
Ce ×4 at 0.0000 0.1825 0.7104
Ce ×4 at 0.0000 0.3056 0.2607
Ce ×8 at 0.7923 0.0995 0.2438
S ×4 at 0.0000 0.0384 0.9582
S ×8 at 0.2087 0.2394 0.9796
S ×4 at 0.0000 0.3687 0.6414
Cl ×8 at 0.6993 0.0657 0.6403
O ×4 at 0.0000 0.1672 0.3662
Volume 251.4 Å³ per formula unit, formation energy -30.35 eV per formula unit